Relaxed crystal structure (computed, ±4 kJ/mol per atom)

Cs2NpO4
Space group I4/mmm (No. 139), 14 atoms in the conventional cell
Cell: a = 4.356 Å, c = 14.704 Å
Cs ×4 at 0.5000 0.5000 0.8449
Np ×2 at 0.0000 0.0000 0.0000
O ×4 at 0.5000 0.5000 0.6291
O ×4 at 0.5000 0.0000 0.5000
Volume 139.5 Å³ per formula unit, formation energy -1822 kJ/mol